Relaxed crystal structures (computed, ±1.2 kcal/mol per atom)

### Na10NbGaAs6
Space group Pc (No. 7), 36 atoms in the conventional cell
Cell: a = 8.284 Å, b = 7.454 Å, c = 15.700 Å, β = 120.97 °
Na ×2; neighbours 5 As at 2.96–3.39 Å, 1 Ga at 3.18 Å, 8 Na at 3.27–3.94 Å, 1 Nb at 3.60 Å
Na ×2; neighbours 5 As at 2.93–3.36 Å, 8 Na at 3.22–3.94 Å, 1 Nb at 3.39 Å, 1 Ga at 3.39 Å
Na ×2; neighbours 4 As at 2.96–3.16 Å, 8 Na at 3.35–4.05 Å, 1 Ga at 3.38 Å, 1 Nb at 3.47 Å
Na ×2; neighbours 4 As at 2.97–3.25 Å, 8 Na at 3.32–4.12 Å, 1 Ga at 3.41 Å, 1 Nb at 3.57 Å
Na ×2; neighbours 4 As at 2.89–3.07 Å, 8 Na at 3.27–3.49 Å
Na ×2; neighbours 4 As at 2.93–3.04 Å, 8 Na at 3.22–3.57 Å
Na ×2; neighbours 4 As at 2.90–2.99 Å, 7 Na at 3.28–3.51 Å, 1 Ga at 3.42 Å
Na ×2; neighbours 4 As at 2.89–2.94 Å, 7 Na at 3.23–3.44 Å, 1 Nb at 3.50 Å
Na ×2; neighbours 5 As at 3.11–3.34 Å, 8 Na at 3.23–4.05 Å, 1 Nb at 3.39 Å, 1 Ga at 3.45 Å
Na ×2; neighbours 5 As at 2.99–3.29 Å, 8 Na at 3.28–4.12 Å, 1 Ga at 3.38 Å, 1 Nb at 3.43 Å
Nb ×2; neighbours 4 As at 2.47–2.50 Å, 1 Ga at 3.21 Å, 7 Na at 3.39–3.60 Å
Ga ×2; neighbours 4 As at 2.48–2.62 Å, 7 Na at 3.18–3.45 Å, 1 Nb at 3.21 Å
As ×2; neighbours 1 Ga at 2.48 Å, 7 Na at 2.89–3.29 Å
As ×2; neighbours 1 Nb at 2.47 Å, 7 Na at 2.94–3.34 Å
As ×2; neighbours 1 Nb at 2.50 Å, 1 Ga at 2.57 Å, 7 Na at 2.90–3.39 Å
As ×2; neighbours 1 Nb at 2.49 Å, 1 Ga at 2.62 Å, 7 Na at 2.91–3.33 Å
As ×2; neighbours 1 Ga at 2.49 Å, 8 Na at 2.90–3.14 Å
As ×2; neighbours 1 Nb at 2.49 Å, 8 Na at 2.95–3.26 Å
Volume 415.7 Å³ per formula unit, formation energy -237 kcal/mol

### Na3Sr3GaAs4
Space group P6_3mc (No. 186), 22 atoms in the conventional cell
Cell: a = 9.560 Å, c = 7.501 Å
Na ×6; neighbours 4 As at 2.91–3.28 Å, 4 Sr at 3.44–3.83 Å, 2 Na at 3.91 Å
Sr ×6; neighbours 6 As at 3.18–3.53 Å, 2 Ga at 3.27–3.68 Å, 4 Na at 3.44–3.83 Å, 4 Sr at 3.82–4.15 Å
Ga ×2; neighbours 4 As at 2.50–2.58 Å, 6 Sr at 3.27–3.68 Å
As ×6; neighbours 1 Ga at 2.50 Å, 3 Na at 2.91–3.06 Å, 4 Sr at 3.18–3.28 Å
As ×2; neighbours 1 Ga at 2.58 Å, 6 Sr at 3.20–3.53 Å, 3 Na at 3.28 Å
Volume 296.8 Å³ per formula unit, formation energy -247 kcal/mol

### Ni3GaAs
Space group P-6m2 (No. 187), 5 atoms in the conventional cell
Cell: a = 3.921 Å, c = 4.854 Å
Ga ×1; neighbours 9 Ni at 2.26–2.58 Å
Ni ×2; neighbours 5 Ni at 2.38–2.58 Å, 3 As at 2.56 Å, 3 Ga at 2.58 Å
Ni ×1; neighbours 3 Ga at 2.26 Å, 2 As at 2.43 Å, 6 Ni at 2.58 Å
As ×1; neighbours 8 Ni at 2.43–2.56 Å
Volume 64.6 Å³ per formula unit, formation energy -39 kcal/mol

### GaAsO4
Space group C222_1 (No. 20), 24 atoms in the conventional cell
Cell: a = 6.991 Å, b = 7.014 Å, c = 7.071 Å
Ga ×4; neighbours 4 O at 1.83 Å
As ×4; neighbours 4 O at 1.67 Å
O ×8; neighbours 1 As at 1.67 Å, 1 Ga at 1.83 Å
O ×8; neighbours 1 As at 1.67 Å, 1 Ga at 1.83 Å
Volume 86.7 Å³ per formula unit, formation energy -249 kcal/mol

### Ga2AsP
Space group R3m (No. 160), 12 atoms in the conventional cell
Cell: a = 3.921 Å, c = 19.216 Å
Ga ×3; neighbours 3 P at 2.39 Å, 1 As at 2.44 Å
Ga ×3; neighbours 1 P at 2.36 Å, 3 As at 2.42 Å
As ×3; neighbours 4 Ga at 2.42–2.44 Å
P ×3; neighbours 4 Ga at 2.36–2.39 Å
Volume 85.3 Å³ per formula unit, formation energy -44 kcal/mol

### Pd5GaAs
Space group P4/mmm (No. 123), 7 atoms in the conventional cell
Cell: a = 3.923 Å, c = 6.825 Å
Ga ×1; neighbours 12 Pd at 2.73–2.77 Å
As ×1; neighbours 8 Pd at 2.48 Å
Pd ×4; neighbours 2 As at 2.48 Å, 7 Pd at 2.73–3.02 Å, 2 Ga at 2.73 Å
Pd ×1; neighbours 8 Pd at 2.73 Å, 4 Ga at 2.77 Å
Volume 105.0 Å³ per formula unit, formation energy -90 kcal/mol

### Rb2GaAs2
Space group P2_1/c (No. 14), 40 atoms in the conventional cell
Cell: a = 8.992 Å, b = 14.627 Å, c = 11.564 Å, β = 118.31 °
Rb ×4; neighbours 6 As at 3.36–4.07 Å, 8 Rb at 3.69–5.14 Å, 2 Ga at 3.84–4.00 Å
Rb ×4; neighbours 7 As at 3.51–4.21 Å, 3 Ga at 3.62–3.86 Å, 9 Rb at 3.94–5.48 Å
Rb ×4; neighbours 5 As at 3.46–3.56 Å, 10 Rb at 3.79–5.48 Å, 3 Ga at 3.93–4.20 Å
Rb ×4; neighbours 6 As at 3.38–3.93 Å, 4 Ga at 3.50–3.82 Å, 7 Rb at 3.82–5.07 Å
Ga ×4; neighbours 3 As at 2.38–2.41 Å, 6 Rb at 3.50–4.10 Å
Ga ×4; neighbours 3 As at 2.37–2.42 Å, 6 Rb at 3.57–4.20 Å
As ×4; neighbours 2 Ga at 2.41 Å, 6 Rb at 3.46–3.93 Å
As ×4; neighbours 1 Ga at 2.37 Å, 1 As at 2.46 Å, 6 Rb at 3.44–4.03 Å
As ×4; neighbours 2 Ga at 2.38–2.41 Å, 5 Rb at 3.36–3.74 Å
As ×4; neighbours 1 Ga at 2.38 Å, 1 As at 2.46 Å, 7 Rb at 3.48–4.21 Å
Volume 167.4 Å³ per formula unit, formation energy -65 kcal/mol

### ReGaAs
Space group I4mm (No. 107), 6 atoms in the conventional cell
Cell: a = 3.272 Å, c = 8.366 Å
Ga ×2; neighbours 5 As at 2.71–2.75 Å, 5 Re at 2.71–2.77 Å
Re ×2; neighbours 5 As at 2.65–2.89 Å, 5 Ga at 2.71–2.77 Å, 4 Re at 3.27 Å
As ×2; neighbours 5 Re at 2.65–2.89 Å, 5 Ga at 2.71–2.75 Å
Volume 44.8 Å³ per formula unit, formation energy 9 kcal/mol